## Relaxed crystal structures (computed, ±1.2 kcal/mol per atom)

Mn2Cu4InSn
Space group R-3m (No. 166), 24 atoms in the conventional cell
Cell: a = 4.370 Å, c = 21.429 Å
Mn ×6; neighbours 8 Cu at 2.65–2.71 Å, 3 In at 3.08 Å, 3 Sn at 3.10 Å
In ×3; neighbours 8 Cu at 2.67 Å, 6 Mn at 3.08 Å
Cu ×6; neighbours 4 Mn at 2.65–2.67 Å, 3 In at 2.68 Å, 1 Sn at 2.68 Å, 6 Cu at 3.09 Å
Cu ×6; neighbours 1 In at 2.67 Å, 3 Sn at 2.68 Å, 4 Mn at 2.68–2.71 Å, 6 Cu at 3.09 Å
Sn ×3; neighbours 8 Cu at 2.68 Å, 6 Mn at 3.10 Å
Volume 118.1 Å³ per formula unit, formation energy -12 kcal/mol

MgLa4FeO8
Space group C2/m (No. 12), 28 atoms in the conventional cell
Cell: a = 5.487 Å, b = 12.597 Å, c = 5.496 Å, β = 90.94 °
La ×4; neighbours 9 O at 2.31–2.80 Å
La ×4; neighbours 9 O at 2.34–2.80 Å
Mg ×2; neighbours 6 O at 1.91–2.23 Å
Fe ×2; neighbours 6 O at 1.93–2.27 Å
O ×4; neighbours 1 Mg at 1.91 Å, 1 Fe at 2.00 Å, 4 La at 2.58 Å
O ×4; neighbours 1 Mg at 1.92 Å, 1 Fe at 1.93 Å, 4 La at 2.61 Å
O ×4; neighbours 1 Mg at 2.23 Å, 5 La at 2.34–2.80 Å
O ×4; neighbours 1 Fe at 2.27 Å, 5 La at 2.31–2.80 Å
Volume 189.9 Å³ per formula unit, formation energy -1050 kcal/mol